## Relaxed crystal structure (calculated, ±0.7 kcal/mol per atom)

### Ni6Cl7
Space group P-1 (No. 2), 26 atoms in the conventional cell
Cell: a = 6.995 Å, b = 7.136 Å, c = 10.746 Å, α = 83.74 °, β = 78.80 °, γ = 67.76 °
Ni ×2 at 0.7967 0.3422 0.9350; neighbours 3 Cl at 2.25–2.35 Å
Ni ×2 at 0.7577 0.8792 0.9336; neighbours 4 Cl at 2.31–2.47 Å
Ni ×2 at 0.6851 0.2090 0.2270; neighbours 4 Cl at 2.31–2.47 Å
Ni ×1 at 0.5000 0.5000 0.5000; neighbours 4 Cl at 2.31–2.37 Å
Ni ×1 at 0.5000 0.0000 0.5000; neighbours 4 Cl at 2.24–2.64 Å
Ni ×2 at 0.1080 0.3652 0.3593; neighbours 6 Cl at 2.37–2.47 Å
Ni ×2 at 0.1036 0.8651 0.3765; neighbours 6 Cl at 2.32–2.81 Å
Cl ×2 at 0.0108 0.9610 0.1702; neighbours 4 Ni at 2.31–2.39 Å
Cl ×2 at 0.6064 0.5212 0.6924; neighbours 4 Ni at 2.31–2.81 Å
Cl ×2 at 0.6508 0.9805 0.6691; neighbours 3 Ni at 2.24–2.42 Å
Cl ×2 at 0.8143 0.2584 0.4149; neighbours 5 Ni at 2.31–2.79 Å
Cl ×2 at 0.8580 0.7063 0.4206; neighbours 4 Ni at 2.35–2.64 Å
Cl ×2 at 0.5695 0.1891 0.0360; neighbours 4 Ni at 2.30–2.47 Å
Cl ×2 at 0.9526 0.5629 0.8529; neighbours 3 Ni at 2.25–2.37 Å
Volume 243.3 Å³ per formula unit, formation energy -157 kcal/mol